Reaction energies between solids at 0 K (calculated)

3 CsCl + AlI3 ⟶ 3 CsI + AlCl3   -29 ± 1.7 kcal/mol
2 YCl3 + Nd2S3 ⟶ Y2S3 + 2 NdCl3   -11 ± 7 kcal/mol
2 RbI + CdCl2 ⟶ 2 RbCl + CdI2   -4 ± 1.2 kcal/mol
2 RbCl + Cs2Te ⟶ Rb2Te + 2 CsCl   0 ± 5 kcal/mol
3 CdSe + Y2O3 ⟶ 3 CdO + Y2Se3   127 ± 8 kcal/mol
3 SrTe + 2 NdN ⟶ Sr3N2 + Nd2Te3   158 ± 8 kcal/mol